Lowest-energy products of mixtures of solids, 0 K (calculated)

PrF3 + ErF3: no products of lower energy found
BI3 + Y → B + YI3   -591 ± 10 kJ/mol
TiBr4 + CuBr2: no products of lower energy found

---

3 Nd2S3 + 2 Ac ⟶ Ac2S3 + 6 NdS
Formation energies (kcal/mol): Nd2S3 -279.20; Ac 0.00; Ac2S3 -286.72; NdS -109.41.
ΔE = 1×(-286.72) + 6×(-109.41) − 3×(-279.20) − 2×(0.00) ≈ -106 ± 30 kcal/mol

2 AsBr3 + 3 Fe ⟶ 2 As + 3 FeBr2
Formation energies (kcal/mol): AsBr3 -44.59; Fe 0.00; As 0.00; FeBr2 -55.95.
ΔE = 2×(0.00) + 3×(-55.95) − 2×(-44.59) − 3×(0.00) ≈ -79 ± 5 kcal/mol

Er2S3 + Tb2S3: no products of lower energy found

3 XeF2 + 2 Eu ⟶ 3 Xe + 2 EuF3
Formation energies (kcal/mol): XeF2 -36; Eu 0; Xe 0; EuF3 -384.
ΔE = 3×(0) + 2×(-384) − 3×(-36) − 2×(0) = -660 ± 5 kcal/mol

Au2O3 + 3 Zn ⟶ 2 Au + 3 ZnO
Formation energies (kcal/mol): Au2O3 -7; Zn 0; Au 0; ZnO -84.
ΔE = 2×(0) + 3×(-84) − 1×(-7) − 3×(0) = -245 ± 4 kcal/mol

XeF2 + HoF3: no products of lower energy found

3 RuS2 + 4 Pm ⟶ 3 Ru + 2 Pm2S3
Formation energies (kcal/mol): RuS2 -48.4; Pm 0.0; Ru 0.0; Pm2S3 -272.2.
ΔE = 3×(0.0) + 2×(-272.2) − 3×(-48.4) − 4×(0.0) ≈ -399 ± 10 kcal/mol

CrI3 + Al ⟶ Cr + AlI3
Formation energies (kcal/mol): CrI3 -54; Al 0; Cr 0; AlI3 -72.
ΔE = 1×(0) + 1×(-72) − 1×(-54) − 1×(0) = -18 ± 2 kcal/mol